## Relaxed crystal structures (computed, ±3 kJ/mol per atom)

### MgAl2P3O12
Space group Cc (No. 9), 72 atoms in the conventional cell
Cell: a = 13.206 Å, b = 12.587 Å, c = 8.790 Å, β = 90.82 °
Mg ×4 at 0.3588 0.6221 0.0037; neighbours 4 O at 1.86–2.04 Å
Al ×4 at 0.9916 0.5071 0.2503; neighbours 4 O at 1.73 Å
Al ×4 at 0.6386 0.6285 0.5008; neighbours 4 O at 1.70–1.76 Å
P ×4 at 0.1173 0.3802 0.4939; neighbours 4 O at 1.50–1.54 Å
P ×4 at 0.5208 0.4901 0.2501; neighbours 4 O at 1.50–1.56 Å
P ×4 at 0.8722 0.3764 0.0047; neighbours 4 O at 1.50–1.54 Å
O ×4 at 0.9383 0.3980 0.8672; neighbours 1 P at 1.53 Å, 1 Al at 1.73 Å
O ×4 at 0.0583 0.9308 0.8650; neighbours 1 P at 1.50 Å, 1 Al at 1.75 Å
O ×4 at 0.7616 0.6016 0.4562; neighbours 1 P at 1.54 Å, 1 Al at 1.71 Å
O ×4 at 0.0831 0.5663 0.1399; neighbours 1 P at 1.52 Å, 1 Al at 1.73 Å
O ×4 at 0.6076 0.4380 0.1705; neighbours 1 P at 1.50 Å, 1 Al at 1.76 Å
O ×4 at 0.8848 0.7366 0.5563; neighbours 1 P at 1.50 Å, 1 Mg at 1.87 Å
O ×4 at 0.0456 0.5917 0.8624; neighbours 1 P at 1.52 Å, 1 Al at 1.73 Å
O ×4 at 0.9503 0.0952 0.8225; neighbours 1 P at 1.56 Å, 1 Mg at 2.04 Å
O ×4 at 0.2243 0.4122 0.4595; neighbours 1 P at 1.50 Å, 1 Mg at 1.86 Å
O ×4 at 0.8984 0.4538 0.1329; neighbours 1 P at 1.53 Å, 1 Al at 1.73 Å
O ×4 at 0.4388 0.5342 0.1459; neighbours 1 P at 1.51 Å, 1 Mg at 1.97 Å
O ×4 at 0.1094 0.2597 0.5183; neighbours 1 P at 1.54 Å, 1 Al at 1.70 Å
Volume 365.3 Å³ per formula unit, formation energy -4762 kJ/mol

---

### MgAlPO5
Space group P2_1/c (No. 14), 32 atoms in the conventional cell
Cell: a = 7.099 Å, b = 10.282 Å, c = 5.241 Å, β = 90.31 °
Mg ×4 at 0.4799 0.8576 0.4071; neighbours 5 O at 2.01–2.09 Å
Al ×4 at 0.1401 0.8297 0.8231; neighbours 4 O at 1.73 Å
P ×4 at 0.2793 0.0938 0.0869; neighbours 4 O at 1.52 Å
O ×4 at 0.2289 0.7902 0.5261; neighbours 2 Al at 1.73 Å, 1 Mg at 2.01 Å
O ×4 at 0.6158 0.9603 0.6804; neighbours 1 P at 1.53 Å, 2 Mg at 2.02–2.04 Å
O ×4 at 0.1046 0.3328 0.6728; neighbours 1 P at 1.52 Å, 1 Al at 1.74 Å
O ×4 at 0.2220 0.9836 0.9078; neighbours 1 P at 1.52 Å, 1 Al at 1.74 Å
O ×4 at 0.4102 0.1853 0.9398; neighbours 1 P at 1.53 Å, 2 Mg at 2.03–2.09 Å
Volume 95.6 Å³ per formula unit, formation energy -2398 kJ/mol

---

### RbMg6AlO8
Space group Pm (No. 6), 16 atoms in the conventional cell
Cell: a = 5.016 Å, b = 7.114 Å, c = 5.807 Å, β = 90.89 °
Rb ×1 at 0.9561 0.0000 0.8969; neighbours 6 O at 2.57–3.31 Å
Mg ×1 at 0.4545 0.5000 0.5958; neighbours 4 O at 1.95–2.04 Å
Mg ×1 at 0.4420 0.0000 0.4133; neighbours 4 O at 1.95–2.02 Å
Mg ×2 at 0.9513 0.2609 0.4137; neighbours 4 O at 1.95–2.17 Å
Mg ×2 at 0.4455 0.2710 0.0958; neighbours 4 O at 1.94–2.05 Å
Al ×1 at 0.9469 0.5000 0.9305; neighbours 4 O at 1.73–1.82 Å
O ×2 at 0.0603 0.3145 0.0979; neighbours 1 Al at 1.73 Å, 2 Mg at 1.96 Å, 1 Rb at 2.57 Å
O ×2 at 0.5557 0.2721 0.4311; neighbours 4 Mg at 1.95–2.02 Å
O ×1 at 0.0497 0.5000 0.6312; neighbours 1 Al at 1.82 Å, 3 Mg at 2.04–2.17 Å
O ×1 at 0.0590 0.0000 0.4614; neighbours 3 Mg at 1.95 Å, 2 Rb at 2.59–3.31 Å
O ×1 at 0.5876 0.5000 0.9236; neighbours 1 Al at 1.80 Å, 3 Mg at 2.01–2.05 Å
O ×1 at 0.4786 0.0000 0.0703; neighbours 3 Mg at 1.94–2.00 Å, 2 Rb at 2.61–2.79 Å
Volume 207.2 Å³ per formula unit, formation energy -4354 kJ/mol

---

### RbMg6AlO8
Space group Pm (No. 6), 16 atoms in the conventional cell
Cell: a = 5.457 Å, b = 7.164 Å, c = 5.640 Å, β = 92.85 °
Rb ×1 at 0.3942 0.0000 0.3932; neighbours 8 O at 2.59–3.56 Å
Mg ×1 at 0.1025 0.5000 0.9379; neighbours 4 O at 1.98–2.09 Å
Mg ×1 at 0.4154 0.5000 0.4469; neighbours 4 O at 1.90–2.02 Å
Mg ×2 at 0.4695 0.2460 0.9229; neighbours 4 O at 1.90–2.12 Å
Mg ×2 at 0.9036 0.2652 0.5669; neighbours 4 O at 1.88–2.36 Å
Al ×1 at 0.9385 0.0000 0.8965; neighbours 4 O at 1.77–1.80 Å
O ×2 at 0.0855 0.2199 0.9500; neighbours 1 Al at 1.79 Å, 3 Mg at 2.01–2.36 Å, 1 Rb at 3.34 Å
O ×2 at 0.5667 0.2946 0.6094; neighbours 3 Mg at 1.88–1.90 Å, 1 Rb at 2.59 Å
O ×1 at 0.6351 0.0000 0.9921; neighbours 1 Al at 1.77 Å, 2 Mg at 2.01 Å, 2 Rb at 2.67–3.56 Å
O ×1 at 0.4369 0.5000 0.0909; neighbours 4 Mg at 1.98–2.06 Å
O ×1 at 0.9500 0.0000 0.5786; neighbours 1 Al at 1.80 Å, 2 Mg at 1.92 Å, 2 Rb at 2.69–3.16 Å
O ×1 at 0.0768 0.5000 0.5661; neighbours 4 Mg at 1.93–2.09 Å
Volume 220.2 Å³ per formula unit, formation energy -4159 kJ/mol

* * *

## Relaxed crystal structure

### MgScAlO4
Space group R3m (No. 160), 21 atoms in the conventional cell
Cell: a = 3.231 Å, c = 24.749 Å
Mg ×3 at 0.0000 0.0000 0.2170; neighbours 5 O at 1.94–2.38 Å
Sc ×3 at 0.0000 0.0000 0.0044; neighbours 7 O at 2.13–2.88 Å
Al ×3 at 0.6667 0.3333 0.1202; neighbours 5 O at 1.85–1.87 Å
O ×3 at 0.0000 0.0000 0.1210; neighbours 3 Al at 1.87 Å, 1 Mg at 2.38 Å, 1 Sc at 2.88 Å
O ×3 at 0.6667 0.3333 0.1953; neighbours 1 Al at 1.86 Å, 3 Mg at 1.94 Å
O ×3 at 0.0000 0.0000 0.2966; neighbours 1 Mg at 1.97 Å, 3 Sc at 2.13 Å
O ×3 at 0.6667 0.3333 0.0456; neighbours 1 Al at 1.85 Å, 3 Sc at 2.13 Å
Volume 74.6 Å³ per formula unit, formation energy -2382 kJ/mol
Same arrangement of atoms: CoYbGaO4, CoLuGaO4, ErMnFeO4